Lowest-energy products of mixtures of solids, 0 K (computed, from a machine-learned potential)

Cr2S3 + Ir: no products of lower energy found
3 CuO + 3 K2O -> K3Cu2O4 + K3CuO2   -275 ± 20 kJ/mol
CaTe + Tm: no products of lower energy found
BaTe + Mo: no products of lower energy found
2 AuCl3 + W -> 2 Au + WCl6   -372 ± 17 kJ/mol
HCl + Pd: no products of lower energy found
Li2O + UO3 -> Li2UO4   -149 ± 11 kJ/mol
Bi2Te3 + GeTe: no products of lower energy found


EuF2 + Sr ⟶ Eu + SrF2   −0.27 ± 0.08 eV
Li2S + U: no products of lower energy found
3 Na2O + 2 Pr ⟶ 6 Na + Pr2O3   −5.76 ± 0.2 eV
Ho2O3 + In: no products of lower energy found